## Crystal structure (computed, from a machine-learned potential, ±0.05 eV/atom)

### Zr3Ga2
Space group P4/mbm (No. 127), 10 atoms in the conventional cell
Cell: a = 7.335 Å, c = 3.660 Å
Zr ×2; neighbours 4 Ga at 2.91 Å, 10 Zr at 3.26–3.66 Å
Zr ×4; neighbours 6 Ga at 2.77–2.89 Å, 11 Zr at 3.26–3.82 Å
Ga ×4; neighbours 1 Ga at 2.56 Å, 8 Zr at 2.77–2.91 Å
Volume 98.5 Å³ per formula unit, formation energy -0.614 eV/atom